Polymorphs of Mg6FeB (calculated, from a machine-learned potential, ±1.2 kcal/mol)

1) Amm2, 151.6 Å³ per formula unit, relative energy 0.0 kcal/mol; a = 3.204 Å, b = 9.344 Å, c = 10.129 Å
   Mg: 0 to 2 B at 2.51–2.54 Å, 0 to 2 Fe at 2.68–2.90 Å, 9 to 10 Mg at 3.00–3.52 Å
   Fe: 2 B at 1.91 Å, 8 Mg at 2.68–2.90 Å, 2 Fe at 3.20 Å
   B: 2 Fe at 1.91 Å, 6 Mg at 2.51–2.54 Å
2) Pm, 147.9 Å³ per formula unit, relative energy 14.6 kcal/mol; a = 8.009 Å, b = 3.145 Å, c = 11.805 Å, β = 95.8 °
   Mg: 8 to 12 Mg at 2.93–3.52 Å, 0 to 2 Fe at 2.61–2.98 Å, 0 to 2 B at 2.40–2.65 Å
   Fe: 1 B at 1.98 Å, 8 Mg at 2.61–2.98 Å, 2 Fe at 3.14 Å
   B: 1 Fe at 1.98 Å, 6 to 7 Mg at 2.40–2.65 Å


Polymorphs of Mg6FeC (±7 meV/atom)

1) Amm2, 148.0 Å³ per formula unit, energy above the lowest 0 meV/atom
   Mg: 2 C at 2.49 Å, 1 Fe at 2.66 Å, 8 Mg at 3.06–3.23 Å
   Mg: 10 Mg at 3.01–3.23 Å
   Mg: 1 C at 2.53 Å, 2 Fe at 2.66 Å, 9 Mg at 2.98–3.12 Å
   Mg: 2 Fe at 2.95 Å, 6 Mg at 2.98–3.10 Å
   Fe: 2 C at 1.83 Å, 8 Mg at 2.66–2.95 Å, 2 Fe at 3.10 Å
   C: 2 Fe at 1.83 Å, 6 Mg at 2.49–2.53 Å

2) Amm2, 143.5 Å³ per formula unit, energy above the lowest 223 meV/atom
   Mg: 1 C at 2.29 Å, 8 Mg at 2.78–3.11 Å, 2 Fe at 3.11–3.16 Å
   Mg: 2 C at 2.67 Å, 9 Mg at 2.96–3.39 Å, 2 Fe at 3.25 Å
   Mg: 2 Fe at 2.63 Å, 8 Mg at 2.83–3.28 Å
   Mg: 2 C at 2.28 Å, 2 Fe at 2.70 Å, 8 Mg at 2.78–3.39 Å
   Fe: 12 Mg at 2.63–3.25 Å
   C: 8 Mg at 2.28–2.67 Å